# Relaxed crystal structures (calculated, machine-learned potential, ±5 kJ/mol per atom)

RbMg14Ga
Space group P-6m2 (No. 187), 16 atoms in the conventional cell
Cell: a = 6.513 Å, c = 10.592 Å
Rb ×1; neighbours 12 Mg at 3.26–3.45 Å
Mg ×3; neighbours 10 Mg at 3.16–3.41 Å, 2 Rb at 3.26 Å
Mg ×3; neighbours 10 Mg at 3.08–3.36 Å, 2 Ga at 3.26 Å
Mg ×6; neighbours 1 Ga at 3.08 Å, 10 Mg at 3.08–3.41 Å, 1 Rb at 3.45 Å
Mg ×2; neighbours 12 Mg at 3.21–3.28 Å
Ga ×1; neighbours 12 Mg at 3.08–3.26 Å
Volume 389.1 Å³ per formula unit, formation energy 198 kJ/mol
Same arrangement of atoms: Mg14TiCr, Mg14CrFe, LiMg14Zr, SrMg14Y

Tl2Ba2Sn3O10
Space group P1 (No. 1), 17 atoms in the conventional cell
Cell: a = 3.805 Å, b = 3.824 Å, c = 19.691 Å, α = 94.66 °, β = 94.50 °, γ = 90.08 °
Ba ×1; neighbours 9 O at 2.63–3.13 Å
Ba ×1; neighbours 9 O at 2.64–3.12 Å
Tl ×1; neighbours 6 O at 1.98–2.96 Å
Tl ×1; neighbours 6 O at 1.98–2.96 Å
Sn ×1; neighbours 5 O at 1.94–2.03 Å
Sn ×1; neighbours 5 O at 1.94–2.03 Å
Sn ×1; neighbours 2 O at 2.04 Å
O ×1; neighbours 2 Sn at 2.02 Å, 2 Ba at 2.64 Å
O ×1; neighbours 1 Tl at 1.98 Å, 4 Ba at 2.84 Å
O ×1; neighbours 2 Sn at 2.03 Å, 2 Ba at 2.64 Å
O ×1; neighbours 5 Tl at 2.04–2.96 Å, 1 Ba at 3.12 Å
O ×1; neighbours 2 Sn at 1.94–2.04 Å
O ×1; neighbours 2 Sn at 2.03 Å, 2 Ba at 2.64 Å
O ×1; neighbours 1 Tl at 1.98 Å, 4 Ba at 2.84 Å
O ×1; neighbours 2 Sn at 2.03 Å, 2 Ba at 2.63 Å
O ×1; neighbours 5 Tl at 2.04–2.96 Å, 1 Ba at 3.13 Å
O ×1; neighbours 2 Sn at 1.94–2.04 Å
Volume 284.7 Å³ per formula unit, formation energy -2888 kJ/mol

# Relaxed crystal structure (±3 kJ/mol per atom)

### Li2VSi6O15
Space group P2_1 (No. 4), 48 atoms in the conventional cell
Cell: a = 6.870 Å, b = 12.423 Å, c = 7.289 Å, β = 111.50 °
Li ×2 at 0.8571 0.6602 0.5252; neighbours 4 O at 1.91–2.44 Å
Li ×2 at 0.8982 0.8454 0.8165; neighbours 3 O at 1.93–2.13 Å
V ×2 at 0.7369 0.2457 0.2535; neighbours 6 O at 1.80–2.06 Å
Si ×2 at 0.9646 0.3361 0.7018; neighbours 4 O at 1.58–1.64 Å
Si ×2 at 0.9963 0.1569 0.9879; neighbours 4 O at 1.60–1.65 Å
Si ×2 at 0.6993 0.4871 0.0819; neighbours 4 O at 1.60–1.64 Å
Si ×2 at 0.6961 0.9873 0.3023; neighbours 4 O at 1.60–1.63 Å
Si ×2 at 0.4635 0.6552 0.1931; neighbours 4 O at 1.59–1.63 Å
Si ×2 at 0.5103 0.3338 0.5237; neighbours 4 O at 1.59–1.64 Å
O ×2 at 0.9937 0.1900 0.1996; neighbours 1 Si at 1.60 Å, 2 Li at 1.92–2.09 Å, 1 V at 2.06 Å
O ×2 at 0.9363 0.7705 0.0898; neighbours 2 Si at 1.64 Å, 1 Li at 2.13 Å
O ×2 at 0.8412 0.5627 0.0007; neighbours 2 Si at 1.60–1.61 Å
O ×2 at 0.9608 0.2645 0.5207; neighbours 1 Si at 1.58 Å, 1 Li at 1.91 Å, 1 V at 2.01 Å
O ×2 at 0.9110 0.9481 0.2820; neighbours 2 Si at 1.61 Å
O ×2 at 0.8296 0.3824 0.1837; neighbours 1 Si at 1.60 Å, 1 Li at 1.93 Å, 1 V at 1.95 Å
O ×2 at 0.7071 0.1140 0.3427; neighbours 1 Si at 1.60 Å, 1 V at 1.80 Å
O ×2 at 0.7311 0.3708 0.6847; neighbours 2 Si at 1.61 Å
O ×2 at 0.5484 0.2208 0.9976; neighbours 1 Si at 1.59 Å, 1 V at 1.87 Å
O ×2 at 0.6340 0.5575 0.2411; neighbours 2 Si at 1.63 Å, 1 Li at 2.44 Å
O ×2 at 0.7704 0.1158 0.8325; neighbours 2 Si at 1.62 Å
O ×2 at 0.5119 0.9575 0.0989; neighbours 2 Si at 1.60 Å
O ×2 at 0.6645 0.9241 0.4861; neighbours 2 Si at 1.63 Å
O ×2 at 0.5148 0.3135 0.3098; neighbours 1 Si at 1.59 Å, 1 V at 1.91 Å
O ×2 at 0.5660 0.7237 0.3976; neighbours 2 Si at 1.63 Å, 1 Li at 2.03 Å
Volume 289.4 Å³ per formula unit, formation energy -6838 kJ/mol